Crystal structures (computed, ±5 kJ/mol per atom)

### SmAuAs2
Space group P2_1/m (No. 11), 8 atoms in the conventional cell
Cell: a = 4.044 Å, b = 4.006 Å, c = 10.090 Å, β = 91.04 °
Sm ×2 at 0.7366 0.7500 0.7352
As ×2 at 0.2060 0.7500 0.5032
As ×2 at 0.2405 0.2500 0.8136
Au ×2 at 0.2502 0.7500 0.9997
Volume 81.7 Å³ per formula unit, formation energy -335 kJ/mol

### Sr2AuAs
Space group Fm-3m (No. 225), 16 atoms in the conventional cell
Cell: a = 7.548 Å
Sr ×8 at 0.7500 0.7500 0.2500
As ×4 at 0.0000 0.5000 0.0000
Au ×4 at 0.0000 0.5000 0.5000
Volume 107.5 Å³ per formula unit, formation energy -386 kJ/mol
Same arrangement of atoms: Cs2HgTe, BeTi2Tc, Nd2AgIn, Ca2PdHg

### SrAuAs
Space group P6_3/mmc (No. 194), 6 atoms in the conventional cell
Cell: a = 4.441 Å, c = 8.407 Å
Sr ×2 at 0.0000 0.0000 0.5000
As ×2 at 0.6667 0.3333 0.7500
Au ×2 at 0.6667 0.3333 0.2500
Volume 71.8 Å³ per formula unit, formation energy -282 kJ/mol
Same arrangement of atoms: SrAuP, EuCuP, GdPdP, HoCuSi

### Yb2AuAs
Space group Fm-3m (No. 225), 16 atoms in the conventional cell
Cell: a = 7.163 Å
Yb ×8 at 0.2500 0.7500 0.7500
As ×4 at 0.0000 0.5000 0.0000
Au ×4 at 0.5000 0.0000 0.5000
Volume 91.9 Å³ per formula unit, formation energy -378 kJ/mol
Same arrangement of atoms: Tm2RuAl, LiAc2Tl, LiHo2Ir, MgGd2Al

### BAs
Space group P6_3mc (No. 186), 4 atoms in the conventional cell
Cell: a = 3.354 Å, c = 5.556 Å
B ×2 at 0.3333 0.6667 0.3746
As ×2 at 0.3333 0.6667 0.0004
Volume 27.1 Å³ per formula unit, formation energy -27 kJ/mol
Same arrangement of atoms: InSb, AlP, CdS, AlN

### BAs
Space group F-43m (No. 216), 8 atoms in the conventional cell
Cell: a = 4.766 Å
B ×4 at 0.2500 0.2500 0.2500
As ×4 at 0.0000 0.0000 0.5000
Volume 27.1 Å³ per formula unit, formation energy -29 kJ/mol
Same arrangement of atoms: MnAs, HgTe, CdTe, CoN